# Crystal structure (computed, from a machine-learned potential, ±1.2 kcal/mol per atom)

MnRh2Sb
Space group P4/mmm (No. 123), 4 atoms in the conventional cell
Cell: a = 4.139 Å, c = 3.561 Å
Mn ×1 at 0.0000 0.0000 0.0000
Sb ×1 at 0.5000 0.5000 0.0000
Rh ×2 at 0.0000 0.5000 0.5000
Volume 61.0 Å³ per formula unit, formation energy -42 kcal/mol